Relaxed crystal structures (computed, machine-learned potential, ±0.03 eV/atom)

Ba4MgCoRe2O12
Space group R-3m (No. 166), 60 atoms in the conventional cell
Cell: a = 5.741 Å, c = 28.511 Å
Ba ×6 at 0.0000 0.0000 0.7138
Ba ×6 at 0.0000 0.0000 0.8702
Mg ×3 at 0.6667 0.3333 0.8333
Co ×3 at 0.0000 0.0000 0.0000
Re ×6 at 0.6667 0.3333 0.9242
O ×18 at 0.9886 0.4943 0.7079
O ×18 at 0.9730 0.4865 0.8807
Volume 271.3 Å³ per formula unit, formation energy -2.462 eV/atom

---

Ba6MgCo2Sb4O18
Space group P1 (No. 1), 31 atoms in the conventional cell
Cell: a = 5.806 Å, b = 5.828 Å, c = 15.755 Å, α = 84.99 °, β = 84.51 °, γ = 60.25 °
Ba ×1 at 0.3700 0.3628 0.5925
Ba ×1 at 0.6297 0.6416 0.0689
Ba ×1 at 0.7316 0.7434 0.4594
Ba ×1 at 0.3308 0.3347 0.9046
Ba ×1 at 0.0210 0.0176 0.7560
Ba ×1 at 0.9116 0.9749 0.2145
Mg ×1 at 0.4469 0.5650 0.3322
Co ×1 at 0.9856 0.9872 0.9897
Co ×1 at 0.1010 0.9768 0.5236
Sb ×1 at 0.2724 0.3238 0.1315
Sb ×1 at 0.6996 0.6861 0.6709
Sb ×1 at 0.6735 0.6796 0.8508
Sb ×1 at 0.1439 0.2694 0.3419
O ×1 at 0.1634 0.1026 0.0792
O ×1 at 0.6283 0.1128 0.0795
O ×1 at 0.1468 0.6185 0.0523
O ×1 at 0.8659 0.3781 0.6036
O ×1 at 0.3303 0.8485 0.9101
O ×1 at 0.8529 0.8746 0.5990
O ×1 at 0.3726 0.8503 0.6153
O ×1 at 0.2648 0.1629 0.4603
O ×1 at 0.2650 0.6780 0.4486
O ×1 at 0.8245 0.3563 0.9213
O ×1 at 0.8235 0.8515 0.9061
O ×1 at 0.8064 0.2646 0.3658
O ×1 at 0.9547 0.4400 0.2056
O ×1 at 0.5479 0.5249 0.7666
O ×1 at 0.5434 0.9754 0.7566
O ×1 at 0.9879 0.5351 0.7579
O ×1 at 0.4257 0.4491 0.2107
O ×1 at 0.3781 0.9349 0.2865
Volume 460.2 Å³ per formula unit, formation energy -2.294 eV/atom

---

Ba6MgCo2Sb4O18
Space group R3 (No. 146), 93 atoms in the conventional cell
Cell: a = 5.821 Å, c = 45.594 Å
Ba ×3 at 0.6667 0.3333 0.3503
Ba ×3 at 0.0000 0.0000 0.5269
Ba ×3 at 0.3333 0.6667 0.4050
Ba ×3 at 0.6667 0.3333 0.2437
Ba ×3 at 0.0000 0.0000 0.2969
Ba ×3 at 0.0000 0.0000 0.4455
Mg ×3 at 0.6667 0.3333 0.4870
Co ×3 at 0.0000 0.0000 0.2153
Co ×3 at 0.0000 0.0000 0.3745
Sb ×3 at 0.3333 0.6667 0.4942
Sb ×3 at 0.3333 0.6667 0.3265
Sb ×3 at 0.3333 0.6667 0.2646
Sb ×3 at 0.6667 0.3333 0.4256
O ×9 at 0.5211 0.5120 0.5183
O ×9 at 0.1768 0.3357 0.3467
O ×9 at 0.6560 0.8373 0.2414
O ×9 at 0.8451 0.1886 0.4008
O ×9 at 0.9699 0.5114 0.4533
O ×9 at 0.4876 0.5239 0.2944
Volume 445.9 Å³ per formula unit, formation energy -2.332 eV/atom

---

Ba6MgCo2Sb4O18
Space group P1 (No. 1), 31 atoms in the conventional cell
Cell: a = 5.829 Å, b = 5.831 Å, c = 15.706 Å, α = 80.97 °, β = 89.05 °, γ = 60.65 °
Ba ×1 at 0.3436 0.2874 0.5697
Ba ×1 at 0.6145 0.8241 0.1552
Ba ×1 at 0.6427 0.6969 0.4197
Ba ×1 at 0.3870 0.1718 0.8711
Ba ×1 at 0.0365 0.8877 0.7229
Ba ×1 at 0.9462 0.0976 0.2844
Mg ×1 at 0.1004 0.7428 0.9539
Co ×1 at 0.9479 0.2438 0.0329
Co ×1 at 0.9967 0.9877 0.4974
Sb ×1 at 0.2927 0.4797 0.1399
Sb ×1 at 0.6884 0.5874 0.6439
Sb ×1 at 0.7087 0.5347 0.8286
Sb ×1 at 0.2875 0.3940 0.3485
O ×1 at 0.2120 0.3619 0.0190
O ×1 at 0.6714 0.3402 0.1170
O ×1 at 0.1622 0.8406 0.0661
O ×1 at 0.8475 0.2819 0.5869
O ×1 at 0.3733 0.6927 0.8768
O ×1 at 0.8401 0.7785 0.5767
O ×1 at 0.3487 0.7601 0.5821
O ×1 at 0.1648 0.1890 0.4304
O ×1 at 0.1580 0.6853 0.4176
O ×1 at 0.8810 0.1989 0.9115
O ×1 at 0.8463 0.7252 0.8793
O ×1 at 0.6331 0.2239 0.4170
O ×1 at 0.9425 0.5741 0.2827
O ×1 at 0.5697 0.3931 0.7431
O ×1 at 0.5512 0.8526 0.7266
O ×1 at 0.9970 0.4112 0.7424
O ×1 at 0.3928 0.6013 0.2526
O ×1 at 0.4414 0.1021 0.2790
Volume 458.5 Å³ per formula unit, formation energy -2.349 eV/atom